# Relaxed crystal structure (calculated, from a machine-learned potential, ±0.05 eV per atom)

### SmFeSi
Space group P4/nmm (No. 129), 6 atoms in the conventional cell, origin choice 2
Cell: a = 4.059 Å, c = 6.640 Å
Sm ×2 at 0.2500 0.2500 0.3189; neighbours 4 Fe at 2.93 Å, 6 Si at 3.02–3.34 Å, 8 Sm at 3.74–4.06 Å
Fe ×2 at 0.2500 0.7500 0.0000; neighbours 4 Si at 2.35 Å, 4 Fe at 2.87 Å, 4 Sm at 2.93 Å
Si ×2 at 0.2500 0.2500 0.8226; neighbours 4 Fe at 2.35 Å, 6 Sm at 3.02–3.34 Å
Volume 54.7 Å³ per formula unit, formation energy -1.75 eV per formula unit
Same arrangement of atoms: BaMnGe, NdRuSi